# Mixtures of solids and their lowest-energy products at 0 K (calculated, from a machine-learned potential)

ThS2 + Tl: no products of lower energy found

GeCl4 + SnCl2: no products of lower energy found

GeBr4 + 2 Mn -> Ge + 2 MnBr2
Formation energies (kJ/mol): GeBr4 -345; Mn 0; Ge 0; MnBr2 -383.
ΔE = 1×(0) + 2×(-383) − 1×(-345) − 2×(0) = -421 ± 13 kJ/mol